Crystal structures (computed, machine-learned potential, ±0.7 kcal/mol per atom)

### Ba2PrSbO6
Space group Pn-3 (No. 201), 40 atoms in the conventional cell
Cell: a = 8.547 Å
Ba ×2; neighbours 12 O at 3.03 Å
Ba ×6; neighbours 12 O at 2.88–3.17 Å
Pr ×4; neighbours 6 O at 2.30 Å
Sb ×4; neighbours 6 O at 1.98 Å
O ×24; neighbours 1 Sb at 1.98 Å, 1 Pr at 2.30 Å, 4 Ba at 2.88–3.17 Å
Volume 156.1 Å³ per formula unit, formation energy -684 kcal/mol
Same arrangement of atoms: Ba2CaWO6, Ba2CeZrO6, Ba2TbNbO6, Ba2GdWO6

### BaSrPrSbO6
Space group P222 (No. 16), 40 atoms in the conventional cell
Cell: a = 8.433 Å, b = 8.472 Å, c = 8.476 Å
Ba ×1; neighbours 12 O at 2.90–3.14 Å
Ba ×1; neighbours 12 O at 2.89–3.08 Å
Ba ×1; neighbours 12 O at 2.74–3.43 Å
Ba ×1; neighbours 12 O at 2.72–3.25 Å
Sr ×1; neighbours 8 O at 2.63–2.88 Å
Sr ×1; neighbours 12 O at 2.56–3.38 Å
Sr ×1; neighbours 12 O at 2.61–3.36 Å
Sr ×1; neighbours 12 O at 2.57–3.27 Å
Pr ×4; neighbours 6 O at 2.29–2.33 Å
Sb ×4; neighbours 6 O at 1.98 Å
O ×4; neighbours 1 Sb at 1.98 Å, 1 Pr at 2.30 Å, 2 Ba at 2.72–3.14 Å, 2 Sr at 2.88–3.27 Å
O ×4; neighbours 1 Sb at 1.99 Å, 1 Pr at 2.33 Å, 3 Ba at 2.74–3.25 Å, 1 Sr at 3.11 Å
O ×4; neighbours 1 Sb at 1.99 Å, 1 Pr at 2.32 Å, 2 Sr at 2.57–3.03 Å, 2 Ba at 3.03–3.43 Å
O ×4; neighbours 1 Sb at 1.99 Å, 1 Pr at 2.32 Å, 2 Sr at 2.61–3.38 Å, 2 Ba at 2.96–3.08 Å
O ×4; neighbours 1 Sb at 1.98 Å, 1 Pr at 2.29 Å, 3 Sr at 2.63–3.36 Å, 1 Ba at 2.89 Å
O ×4; neighbours 1 Sb at 1.99 Å, 1 Pr at 2.32 Å, 1 Sr at 2.56 Å, 2 Ba at 2.99–3.08 Å
Volume 151.4 Å³ per formula unit, formation energy -679 kcal/mol

### BaSrPrSbO6
Space group P-1 (No. 2), 20 atoms in the conventional cell
Cell: a = 5.979 Å, b = 5.980 Å, c = 8.447 Å, α = 89.55 °, β = 89.60 °, γ = 89.84 °
Ba ×2; neighbours 12 O at 2.70–3.57 Å
Sr ×2; neighbours 8 O at 2.57–3.13 Å
Pr ×1; neighbours 6 O at 2.31–2.33 Å
Pr ×1; neighbours 6 O at 2.30–2.34 Å
Sb ×1; neighbours 6 O at 1.98 Å
Sb ×1; neighbours 6 O at 1.98–2.00 Å
O ×2; neighbours 1 Sb at 1.99 Å, 1 Pr at 2.33 Å, 2 Sr at 2.62–3.13 Å, 2 Ba at 2.84–3.49 Å
O ×2; neighbours 1 Sb at 1.98 Å, 1 Pr at 2.30 Å, 2 Ba at 2.71–2.95 Å, 1 Sr at 2.92 Å
O ×2; neighbours 1 Sb at 1.98 Å, 1 Pr at 2.31 Å, 2 Ba at 2.70–2.99 Å, 1 Sr at 2.89 Å
O ×2; neighbours 1 Sb at 2.00 Å, 1 Pr at 2.34 Å, 2 Sr at 2.59–2.98 Å, 2 Ba at 2.92–3.57 Å
O ×2; neighbours 1 Sb at 2.00 Å, 1 Pr at 2.33 Å, 1 Sr at 2.57 Å, 2 Ba at 2.97–3.09 Å
O ×2; neighbours 1 Sb at 1.98 Å, 1 Pr at 2.32 Å, 1 Sr at 2.64 Å, 2 Ba at 2.71–3.32 Å
Volume 151.0 Å³ per formula unit, formation energy -680 kcal/mol

---

Crystal structures (±3 kJ/mol per atom)

### Ba2PrSeO6
Space group Fm-3m (No. 225), 40 atoms in the conventional cell
Cell: a = 8.436 Å
Ba ×8 at 0.2500 0.7500 0.2500; neighbours 12 O at 2.99 Å
Pr ×4 at 0.0000 0.5000 0.0000; neighbours 6 O at 2.28 Å
Se ×4 at 0.0000 0.0000 0.0000; neighbours 6 O at 1.94 Å
O ×24 at 0.7701 0.0000 0.0000; neighbours 1 Se at 1.94 Å, 1 Pr at 2.28 Å, 4 Ba at 2.99 Å
Volume 150.1 Å³ per formula unit, formation energy -2380 kJ/mol

---

### Ba2PrSnO6
Space group R-3 (No. 148), 30 atoms in the conventional cell
Cell: a = 6.006 Å, c = 14.643 Å
Ba ×6 at 0.3333 0.6667 0.9163; neighbours 12 O at 2.82–3.19 Å
Pr ×3 at 0.3333 0.6667 0.1667; neighbours 6 O at 2.20 Å
Sn ×3 at 0.6667 0.3333 0.3333; neighbours 6 O at 2.06 Å
O ×18 at 0.5368 0.0112 0.2525; neighbours 1 Sn at 2.06 Å, 1 Pr at 2.20 Å, 4 Ba at 2.82–3.19 Å
Volume 152.5 Å³ per formula unit, formation energy -2840 kJ/mol